Relaxed crystal structures (computed, ±0.05 eV per atom)

### Tl2SnO3
Space group Pnma (No. 62), 24 atoms in the conventional cell
Cell: a = 10.143 Å, b = 3.216 Å, c = 12.378 Å
Tl ×4 at 0.1361 0.7500 0.3958; neighbours 4 O at 2.49–2.85 Å
Tl ×4 at 0.2942 0.7500 0.1518; neighbours 3 O at 2.52–2.56 Å
Sn ×4 at 0.4622 0.2500 0.3892; neighbours 6 O at 2.02–2.15 Å
O ×4 at 0.3933 0.7500 0.4892; neighbours 3 Sn at 2.10–2.15 Å, 1 Tl at 2.85 Å
O ×4 at 0.0460 0.7500 0.1910; neighbours 2 Sn at 2.07 Å, 2 Tl at 2.56–2.70 Å
O ×4 at 0.2898 0.2500 0.3082; neighbours 1 Sn at 2.02 Å, 4 Tl at 2.49–2.52 Å
Volume 100.9 Å³ per formula unit, formation energy -7.80 eV per formula unit

### K4Zr6CBr18
Space group P-1 (No. 2), 29 atoms in the conventional cell
Cell: a = 10.037 Å, b = 10.225 Å, c = 10.333 Å, α = 118.58 °, β = 99.33 °, γ = 104.87 °
K ×2 at 0.1942 0.7240 0.5709; neighbours 8 Br at 3.13–4.08 Å
K ×2 at 0.8525 0.9666 0.7713; neighbours 11 Br at 3.14–4.22 Å
Zr ×2 at 0.3474 0.4409 0.7706; neighbours 1 C at 2.30 Å, 5 Br at 2.64–2.82 Å
Zr ×2 at 0.3615 0.6255 0.1353; neighbours 1 C at 2.32 Å, 5 Br at 2.65–2.77 Å
Zr ×2 at 0.6461 0.7414 0.0436; neighbours 1 C at 2.30 Å, 5 Br at 2.66–2.81 Å
C ×1 at 0.5000 0.5000 0.0000; neighbours 6 Zr at 2.30 Å
Br ×2 at 0.8304 0.4244 0.1087; neighbours 2 Zr at 2.64 Å
Br ×2 at 0.5177 0.7124 0.4203; neighbours 2 Zr at 2.68 Å, 2 K at 3.71–3.83 Å
Br ×2 at 0.1739 0.9645 0.9023; neighbours 1 Zr at 2.81 Å, 3 K at 3.17–3.30 Å
Br ×2 at 0.8397 0.8484 0.3167; neighbours 2 Zr at 2.67 Å, 3 K at 3.68–4.22 Å
Br ×2 at 0.5051 0.2920 0.2155; neighbours 2 Zr at 2.67 Å, 2 K at 3.53–3.94 Å
Br ×2 at 0.8019 0.2209 0.7018; neighbours 1 Zr at 2.77 Å, 2 K at 3.13 Å
Br ×2 at 0.5075 0.9205 0.2016; neighbours 2 Zr at 2.67 Å, 2 K at 3.41–4.08 Å
Br ×2 at 0.8260 0.6346 0.8964; neighbours 2 Zr at 2.66 Å, 2 K at 3.88–4.14 Å
Br ×2 at 0.1583 0.3722 0.4934; neighbours 1 Zr at 2.82 Å, 3 K at 3.18–3.28 Å
Volume 847.8 Å³ per formula unit, formation energy -50.19 eV per formula unit

### Bi2Se2Cl7
Space group P4/n (No. 85), 44 atoms in the conventional cell, origin choice 2
Cell: a = 10.754 Å, c = 9.792 Å
Bi ×8 at 0.5218 0.1393 0.3427; neighbours 8 Cl at 2.55–3.32 Å
Se ×8 at 0.3835 0.1791 0.9128; neighbours 2 Se at 2.30 Å
Cl ×2 at 0.2500 0.2500 0.3091; neighbours 4 Bi at 3.17 Å
Cl ×2 at 0.7500 0.2500 0.5000; neighbours 4 Bi at 3.13 Å
Cl ×8 at 0.6418 0.9472 0.4323; neighbours 3 Bi at 2.59–3.32 Å
Cl ×8 at 0.3864 0.9784 0.2154; neighbours 2 Bi at 2.58–2.93 Å
Cl ×8 at 0.1556 0.6126 0.8703; neighbours 1 Bi at 2.55 Å
Volume 283.1 Å³ per formula unit, formation energy -8.59 eV per formula unit

### Mg2La
Space group P6_3/mmc (No. 194), 12 atoms in the conventional cell
Cell: a = 6.220 Å, c = 9.999 Å
La ×4 at 0.6667 0.3333 0.9330; neighbours 12 Mg at 3.61–3.65 Å, 4 La at 3.66–3.83 Å
Mg ×2 at 0.0000 0.0000 0.0000; neighbours 6 Mg at 3.10 Å, 6 La at 3.65 Å
Mg ×6 at 0.1697 0.3393 0.7500; neighbours 6 Mg at 3.05–3.17 Å, 6 La at 3.61–3.63 Å
Volume 83.7 Å³ per formula unit, formation energy -0.40 eV per formula unit

### Ni3S2
Space group Cmcm (No. 63), 20 atoms in the conventional cell
Cell: a = 3.224 Å, b = 11.138 Å, c = 6.824 Å
Ni ×4 at 0.5000 0.0377 0.7500; neighbours 5 S at 2.25–2.38 Å
Ni ×8 at 0.0000 0.3358 0.9329; neighbours 5 S at 2.30–2.48 Å
S ×4 at 0.0000 0.0000 0.5000; neighbours 8 Ni at 2.38–2.48 Å
S ×4 at 0.5000 0.2399 0.7500; neighbours 7 Ni at 2.25–2.32 Å
Volume 61.3 Å³ per formula unit, formation energy -1.80 eV per formula unit

### Mg6NiSiO8
Space group Cm (No. 8), 32 atoms in the conventional cell
Cell: a = 5.975 Å, b = 6.269 Å, c = 8.188 Å, β = 90.03 °
Mg ×2 at 0.5084 0.5000 0.5001; neighbours 6 O at 2.05–2.17 Å
Mg ×2 at 0.0029 0.5000 0.5001; neighbours 6 O at 2.03–2.17 Å
Mg ×4 at 0.2556 0.7436 0.7533; neighbours 6 O at 2.08–2.18 Å
Mg ×4 at 0.2554 0.7437 0.2470; neighbours 6 O at 2.07–2.18 Å
Si ×2 at 0.9962 0.5000 0.0028; neighbours 4 O at 1.63–2.09 Å
Ni ×2 at 0.5913 0.5000 0.9999; neighbours 4 O at 1.96–2.10 Å
O ×2 at 0.5080 0.5000 0.7505; neighbours 5 Mg at 2.05–2.18 Å, 1 Ni at 2.10 Å
O ×2 at 0.5077 0.5000 0.2494; neighbours 5 Mg at 2.05–2.18 Å, 1 Ni at 2.10 Å
O ×2 at 0.0022 0.5000 0.7481; neighbours 5 Mg at 2.03–2.18 Å, 1 Si at 2.09 Å
O ×2 at 0.0018 0.5000 0.2494; neighbours 1 Si at 2.02 Å, 5 Mg at 2.05–2.18 Å
O ×4 at 0.1739 0.6982 0.0004; neighbours 1 Si at 1.63 Å, 1 Ni at 1.96 Å, 2 Mg at 2.10 Å
O ×4 at 0.7558 0.2478 0.4993; neighbours 6 Mg at 2.07–2.17 Å
Volume 153.4 Å³ per formula unit, formation energy -42.09 eV per formula unit